## Crystal structure (computed, ±0.7 kcal/mol per atom)

BaSrCeZrO6
Space group P222 (No. 16), 40 atoms in the conventional cell
Cell: a = 8.450 Å, b = 8.503 Å, c = 8.508 Å
Ba ×1; neighbours 12 O at 2.87–3.10 Å
Ba ×1; neighbours 12 O at 2.87–3.17 Å
Ba ×1; neighbours 12 O at 2.73–3.48 Å
Ba ×1; neighbours 12 O at 2.71–3.27 Å
Sr ×1; neighbours 12 O at 2.53–3.30 Å
Sr ×1; neighbours 8 O at 2.60–2.86 Å
Sr ×1; neighbours 8 O at 2.51–3.15 Å
Sr ×1; neighbours 8 O at 2.57–3.04 Å
Ce ×4; neighbours 6 O at 2.20–2.24 Å
Zr ×4; neighbours 6 O at 2.08–2.11 Å
O ×4; neighbours 1 Zr at 2.10 Å, 1 Ce at 2.23 Å, 1 Sr at 2.57 Å, 2 Ba at 2.96–3.10 Å
O ×4; neighbours 1 Zr at 2.08 Å, 1 Ce at 2.20 Å, 2 Sr at 2.60–3.19 Å, 1 Ba at 2.87 Å
O ×4; neighbours 1 Zr at 2.10 Å, 1 Ce at 2.23 Å, 1 Sr at 2.51 Å, 2 Ba at 3.00–3.10 Å
O ×4; neighbours 1 Zr at 2.09 Å, 1 Ce at 2.22 Å, 2 Ba at 2.71–3.17 Å, 2 Sr at 2.86–3.30 Å
O ×4; neighbours 1 Zr at 2.11 Å, 1 Ce at 2.24 Å, 3 Ba at 2.73–3.27 Å, 1 Sr at 3.15 Å
O ×4; neighbours 1 Zr at 2.11 Å, 1 Ce at 2.24 Å, 2 Sr at 2.53–3.04 Å, 2 Ba at 3.05–3.48 Å
Volume 152.8 Å³ per formula unit, formation energy -821 kcal/mol